## Relaxed crystal structure (computed, from a machine-learned potential, ±0.03 eV/atom)

### Sm3TmS4
Space group Pmmm (No. 47), 8 atoms in the conventional cell
Cell: a = 3.972 Å, b = 5.637 Å, c = 7.981 Å
Sm ×2; neighbours 6 S at 2.81 Å
Sm ×1; neighbours 6 S at 2.82–2.89 Å
Tm ×1; neighbours 6 S at 2.75–2.82 Å
S ×1; neighbours 6 Sm at 2.81 Å
S ×2; neighbours 2 Tm at 2.75 Å, 4 Sm at 2.82–2.89 Å
S ×1; neighbours 4 Sm at 2.82 Å, 2 Tm at 2.82 Å
Volume 178.7 Å³ per formula unit, formation energy -2.362 eV/atom